Relaxed crystal structure (calculated, ±3 kJ/mol per atom)

### CsRb2TbCl6
Space group Fm-3m (No. 225), 40 atoms in the conventional cell
Cell: a = 11.620 Å
Cs ×4 at 0.5000 0.5000 0.5000; neighbours 6 Cl at 3.18 Å
Rb ×8 at 0.7500 0.2500 0.2500; neighbours 12 Cl at 4.12 Å
Tb ×4 at 0.5000 0.0000 0.5000; neighbours 6 Cl at 2.63 Å
Cl ×24 at 0.2260 0.0000 0.0000; neighbours 1 Tb at 2.63 Å, 1 Cs at 3.18 Å, 4 Rb at 4.12 Å
Volume 392.2 Å³ per formula unit, formation energy -2265 kJ/mol